# Crystal structures (computed, ±1.2 kcal/mol per atom)

### ZnCu3W4O12
Space group Im-3 (No. 204), 40 atoms in the conventional cell
Cell: a = 7.534 Å
Zn ×2
Cu ×6; neighbours 4 O at 2.14 Å
W ×8; neighbours 6 O at 1.96 Å
O ×24; neighbours 2 W at 1.96 Å, 1 Cu at 2.14 Å
Volume 213.8 Å³ per formula unit, formation energy -720 kcal/mol
Same arrangement of atoms: ZnCu3Mn4O12, MgCu3Sn4O12, ZnCu3Ti4O12, ZnCu3Ni4O12

### Mg6MnGa
Space group Amm2 (No. 38), 16 atoms in the conventional cell
Cell: a = 4.932 Å, b = 6.190 Å, c = 10.692 Å
Mg ×4; neighbours 2 Mn at 3.03–3.14 Å, 2 Ga at 3.05 Å, 8 Mg at 3.05–3.13 Å
Mg ×2; neighbours 10 Mg at 3.04–3.09 Å, 2 Mn at 3.10 Å
Mg ×4; neighbours 2 Ga at 2.99–3.19 Å, 2 Mn at 3.03 Å, 8 Mg at 3.03–3.16 Å
Mg ×2; neighbours 10 Mg at 3.04–3.11 Å, 2 Ga at 3.10 Å
Mn ×2; neighbours 2 Ga at 2.98 Å, 10 Mg at 3.03–3.14 Å
Ga ×2; neighbours 2 Mn at 2.98 Å, 10 Mg at 2.99–3.19 Å
Volume 163.2 Å³ per formula unit, formation energy 3 kcal/mol

### Tl6CaC2O6F2
Space group P1 (No. 1), 17 atoms in the conventional cell
Cell: a = 5.757 Å, b = 7.417 Å, c = 8.022 Å, α = 107.45 °, β = 97.70 °, γ = 100.93 °
Ca ×1; neighbours 2 F at 2.25–2.31 Å, 5 O at 2.38–2.45 Å
Tl ×1; neighbours 1 F at 2.51 Å, 3 O at 2.72–2.92 Å
Tl ×1; neighbours 2 O at 2.68–3.11 Å
Tl ×1; neighbours 2 O at 2.53–2.75 Å, 1 F at 2.57 Å
Tl ×1; neighbours 2 F at 2.51–2.92 Å, 2 O at 2.52–2.97 Å
Tl ×1; neighbours 2 O at 2.54–2.95 Å, 1 F at 2.57 Å
Tl ×1; neighbours 1 F at 2.41 Å, 2 O at 2.84–2.87 Å
C ×1; neighbours 3 O at 1.28 Å
C ×1; neighbours 3 O at 1.28 Å
O ×1; neighbours 1 C at 1.29 Å, 3 Tl at 2.53–2.87 Å
O ×1; neighbours 1 C at 1.28 Å, 1 Ca at 2.45 Å, 2 Tl at 2.75–2.92 Å
O ×1; neighbours 1 C at 1.29 Å, 1 Ca at 2.43 Å, 2 Tl at 2.52–2.95 Å
O ×1; neighbours 1 C at 1.29 Å, 1 Ca at 2.45 Å, 1 Tl at 2.54 Å
O ×1; neighbours 1 C at 1.28 Å, 1 Ca at 2.41 Å, 3 Tl at 2.89–3.11 Å
O ×1; neighbours 1 C at 1.29 Å, 1 Ca at 2.38 Å, 2 Tl at 2.68–2.84 Å
F ×1; neighbours 1 Ca at 2.25 Å, 3 Tl at 2.51–2.57 Å
F ×1; neighbours 1 Ca at 2.31 Å, 3 Tl at 2.41–2.92 Å
Volume 314.1 Å³ per formula unit, formation energy -572 kcal/mol

### Li2V2P2O11
Space group P2_12_12 (No. 18), 34 atoms in the conventional cell
Cell: a = 7.591 Å, b = 9.194 Å, c = 6.056 Å
Li ×4; neighbours 4 O at 1.93–2.13 Å
V ×4; neighbours 5 O at 1.59–2.07 Å
P ×4; neighbours 4 O at 1.50–1.55 Å
O ×4; neighbours 1 P at 1.50 Å, 2 Li at 1.96–1.99 Å
O ×4; neighbours 1 P at 1.53 Å, 1 Li at 1.93 Å, 1 V at 2.07 Å
O ×4; neighbours 1 P at 1.55 Å, 1 V at 1.84 Å
O ×4; neighbours 1 P at 1.55 Å, 1 V at 1.85 Å
O ×4; neighbours 1 V at 1.59 Å, 1 Li at 2.13 Å
O ×2; neighbours 2 V at 1.78 Å
Volume 211.3 Å³ per formula unit, formation energy -962 kcal/mol

### Tl2TeBr6
Space group P4/mnc (No. 128), 18 atoms in the conventional cell
Cell: a = 7.218 Å, c = 10.906 Å
Tl ×4; neighbours 8 Br at 3.39–3.61 Å
Te ×2; neighbours 6 Br at 2.68 Å
Br ×8; neighbours 1 Te at 2.68 Å, 2 Tl at 3.39 Å
Br ×4; neighbours 1 Te at 2.70 Å, 4 Tl at 3.61 Å
Volume 284.1 Å³ per formula unit, formation energy -126 kcal/mol
Same arrangement of atoms: Tl2PtI6

### Sr2Ca6Mn8O23
Space group Pm (No. 6), 39 atoms in the conventional cell
Cell: a = 7.430 Å, b = 7.615 Å, c = 7.467 Å, β = 90.02 °
Sr ×2; neighbours 11 O at 2.46–2.93 Å
Ca ×2; neighbours 12 O at 2.38–3.09 Å
Ca ×2; neighbours 11 O at 2.39–2.92 Å
Ca ×2; neighbours 12 O at 2.38–3.06 Å
Mn ×1; neighbours 5 O at 1.87–1.91 Å
Mn ×1; neighbours 5 O at 1.75–1.90 Å
Mn ×1; neighbours 6 O at 1.89–1.93 Å
Mn ×1; neighbours 6 O at 1.89–1.95 Å
Mn ×1; neighbours 6 O at 1.88–1.92 Å
Mn ×1; neighbours 6 O at 1.87–1.95 Å
Mn ×1; neighbours 6 O at 1.88–1.91 Å
Mn ×1; neighbours 6 O at 1.88–1.91 Å
O ×1; neighbours 2 Mn at 1.75–1.91 Å, 4 Ca at 2.41–3.09 Å
O ×1; neighbours 2 Mn at 1.89 Å, 2 Sr at 2.46 Å, 2 Ca at 2.88 Å
O ×1; neighbours 2 Mn at 1.89 Å, 4 Ca at 2.42–2.90 Å
O ×1; neighbours 2 Mn at 1.90 Å, 2 Ca at 2.41 Å, 2 Sr at 2.93 Å
O ×1; neighbours 2 Mn at 1.90–1.91 Å, 4 Ca at 2.45–2.93 Å
O ×1; neighbours 2 Mn at 1.91 Å, 2 Ca at 2.39 Å, 2 Sr at 2.82 Å
O ×1; neighbours 2 Mn at 1.88 Å, 4 Ca at 2.38–2.83 Å
O ×2; neighbours 2 Mn at 1.90–1.92 Å, 3 Ca at 2.58–2.75 Å, 1 Sr at 2.62 Å
O ×2; neighbours 2 Mn at 1.88–1.95 Å, 3 Ca at 2.56–2.79 Å, 1 Sr at 2.60 Å
O ×2; neighbours 2 Mn at 1.90 Å, 3 Ca at 2.51–2.59 Å, 1 Sr at 2.67 Å
O ×2; neighbours 2 Mn at 1.90 Å, 3 Ca at 2.53–2.61 Å, 1 Sr at 2.67 Å
O ×1; neighbours 2 Mn at 1.90–1.93 Å, 2 Ca at 2.49 Å, 2 Sr at 2.91 Å
O ×1; neighbours 2 Mn at 1.90–1.95 Å, 2 Ca at 2.52 Å, 2 Sr at 2.88 Å
O ×1; neighbours 2 Mn at 1.87–1.89 Å, 4 Ca at 2.41–3.02 Å
O ×1; neighbours 2 Mn at 1.85–1.91 Å, 4 Ca at 2.41–3.06 Å
O ×1; neighbours 2 Mn at 1.89 Å, 2 Sr at 2.46 Å, 2 Ca at 2.84 Å
O ×1; neighbours 2 Mn at 1.89 Å, 2 Sr at 2.46 Å, 2 Ca at 2.84 Å
O ×1; neighbours 2 Mn at 1.88 Å, 4 Ca at 2.38–2.89 Å
O ×1; neighbours 2 Mn at 1.87 Å, 4 Ca at 2.39–2.92 Å
Volume 422.4 Å³ per formula unit, formation energy -2276 kcal/mol

### DyCu5
Space group F-43m (No. 216), 24 atoms in the conventional cell
Cell: a = 7.000 Å
Dy ×4; neighbours 16 Cu at 2.90–3.03 Å
Cu ×4; neighbours 12 Cu at 2.90 Å, 4 Dy at 3.03 Å
Cu ×16; neighbours 9 Cu at 2.45–2.90 Å, 3 Dy at 2.90 Å
Volume 85.8 Å³ per formula unit, formation energy -24 kcal/mol
Same arrangement of atoms: TbCu5, UPt5

### Gd2Mo3O12
Space group Pba2 (No. 32), 68 atoms in the conventional cell
Cell: a = 10.320 Å, b = 10.370 Å, c = 10.682 Å
Gd ×4; neighbours 7 O at 2.27–2.42 Å
Gd ×4; neighbours 7 O at 2.26–2.43 Å
Mo ×4; neighbours 4 O at 1.76 Å
Mo ×4; neighbours 4 O at 1.75–1.80 Å
Mo ×4; neighbours 4 O at 1.75–1.80 Å
O ×4; neighbours 1 Mo at 1.80 Å, 2 Gd at 2.38–2.43 Å
O ×4; neighbours 1 Mo at 1.80 Å, 2 Gd at 2.41 Å
O ×4; neighbours 1 Mo at 1.75 Å, 1 Gd at 2.34 Å
O ×4; neighbours 1 Mo at 1.75 Å, 1 Gd at 2.33 Å
O ×4; neighbours 1 Mo at 1.76 Å, 1 Gd at 2.27 Å
O ×4; neighbours 1 Mo at 1.76 Å, 1 Gd at 2.27 Å
O ×4; neighbours 1 Mo at 1.75 Å, 1 Gd at 2.34 Å
O ×4; neighbours 1 Mo at 1.75 Å, 1 Gd at 2.36 Å
O ×4; neighbours 1 Mo at 1.75 Å, 1 Gd at 2.37 Å
O ×4; neighbours 1 Mo at 1.75 Å, 1 Gd at 2.34 Å
O ×4; neighbours 1 Mo at 1.76 Å, 1 Gd at 2.27 Å
O ×4; neighbours 1 Mo at 1.76 Å, 1 Gd at 2.26 Å
Volume 285.8 Å³ per formula unit, formation energy -1022 kcal/mol